Crystal structure (calculated, machine-learned potential, ±1.2 kcal/mol per atom)

### Mg5Ge
Space group Amm2 (No. 38), 12 atoms in the conventional cell
Cell: a = 5.017 Å, b = 3.203 Å, c = 15.848 Å
Mg ×2; neighbours 8 Mg at 3.02–3.20 Å, 4 Ge at 3.09 Å
Mg ×2; neighbours 10 Mg at 3.02–3.20 Å, 2 Ge at 3.05 Å
Mg ×2; neighbours 12 Mg at 3.09–3.20 Å
Mg ×2; neighbours 2 Ge at 3.04 Å, 10 Mg at 3.07–3.26 Å
Mg ×2; neighbours 2 Ge at 2.97 Å, 10 Mg at 3.07–3.26 Å
Ge ×2; neighbours 10 Mg at 2.97–3.09 Å
Volume 127.3 Å³ per formula unit, formation energy -1 kcal/mol


Crystal structures (±0.05 eV/atom)

### LaNO6
Space group P-1 (No. 2), 16 atoms in the conventional cell
Cell: a = 4.385 Å, b = 4.522 Å, c = 10.426 Å, α = 79.18 °, β = 86.37 °, γ = 89.01 °
La ×2 at 0.2685 0.8010 0.3699; neighbours 12 O at 2.45–3.02 Å
N ×2 at 0.6165 0.3283 0.1853; neighbours 3 O at 1.21–1.30 Å
O ×2 at 0.2392 0.8872 0.0946; neighbours 1 La at 2.83 Å
O ×2 at 0.7378 0.0732 0.2169; neighbours 1 N at 1.26 Å, 2 La at 2.69–3.02 Å
O ×2 at 0.7651 0.5553 0.4110; neighbours 1 O at 1.49 Å, 3 La at 2.45–2.53 Å
O ×2 at 0.7531 0.8153 0.4796; neighbours 1 O at 1.49 Å, 4 La at 2.47–2.93 Å
O ×2 at 0.3455 0.3570 0.2390; neighbours 1 N at 1.30 Å, 2 La at 2.64 Å
O ×2 at 0.7368 0.5347 0.1100; neighbours 1 N at 1.21 Å
Volume 101.3 Å³ per formula unit, formation energy -1.018 eV/atom

---

### K2SrGe8O18
Space group P-3c1 (No. 165), 174 atoms in the conventional cell
Cell: a = 11.557 Å, c = 19.212 Å
K ×12 at 0.0012 0.3376 0.5407; neighbours 11 O at 2.62–3.54 Å
Sr ×6 at 0.3340 0.0000 0.7500; neighbours 10 O at 2.65–3.04 Å
Ge ×4 at 0.3333 0.6667 0.5234; neighbours 6 O at 1.87 Å
Ge ×4 at 0.3333 0.6667 0.7737; neighbours 6 O at 1.85–1.87 Å
Ge ×2 at 0.0000 0.0000 0.5000; neighbours 6 O at 1.90 Å
Ge ×12 at 0.1725 0.1792 0.6281; neighbours 4 O at 1.74–1.80 Å
Ge ×12 at 0.3388 0.4852 0.6514; neighbours 4 O at 1.72–1.78 Å
Ge ×12 at 0.4883 0.3351 0.6077; neighbours 4 O at 1.72–1.76 Å
Ge ×2 at 0.0000 0.0000 0.7500; neighbours 6 O at 1.89 Å
O ×12 at 0.2699 0.5131 0.5784; neighbours 2 Ge at 1.72–1.87 Å, 2 K at 2.83–3.41 Å
O ×12 at 0.3221 0.2218 0.5834; neighbours 2 Ge at 1.76 Å, 2 K at 2.69–2.79 Å
O ×12 at 0.1824 0.5833 0.7185; neighbours 2 Ge at 1.74–1.85 Å, 1 Sr at 2.65 Å
O ×12 at 0.0642 0.1513 0.5593; neighbours 2 Ge at 1.74–1.90 Å, 2 K at 2.62–3.39 Å
O ×12 at 0.2030 0.3261 0.6755; neighbours 2 Ge at 1.78–1.80 Å, 1 Sr at 2.79 Å, 1 K at 3.53 Å
O ×12 at 0.5228 0.0084 0.6374; neighbours 2 Ge at 1.75 Å, 1 K at 2.80 Å, 1 Sr at 3.04 Å
O ×12 at 0.1519 0.0621 0.6919; neighbours 2 Ge at 1.75–1.89 Å, 1 Sr at 2.77 Å
O ×12 at 0.6027 0.1805 0.5319; neighbours 2 Ge at 1.72–1.87 Å, 2 K at 2.73–2.86 Å
O ×12 at 0.5147 0.2423 0.6700; neighbours 2 Ge at 1.73–1.87 Å, 1 Sr at 2.95 Å, 1 K at 3.54 Å
Volume 370.4 Å³ per formula unit, formation energy -2.164 eV/atom

---

### TmZrRu2
Space group Fm-3m (No. 225), 16 atoms in the conventional cell
Cell: a = 6.559 Å
Tm ×4 at 0.5000 0.5000 0.5000; neighbours 8 Ru at 2.84 Å, 6 Zr at 3.28 Å, 12 Tm at 4.64 Å
Zr ×4 at 0.0000 0.0000 0.0000; neighbours 8 Ru at 2.84 Å, 6 Tm at 3.28 Å
Ru ×8 at 0.7500 0.7500 0.2500; neighbours 4 Zr at 2.84 Å, 4 Tm at 2.84 Å, 6 Ru at 3.28 Å
Volume 70.5 Å³ per formula unit, formation energy -0.550 eV/atom

---

### Cr3CdTe4
Space group P-43m (No. 215), 8 atoms in the conventional cell
Cell: a = 6.266 Å
Cr ×3 at 0.5000 0.0000 0.0000; neighbours 4 Te at 2.68 Å
Cd ×1 at 0.5000 0.5000 0.5000; neighbours 4 Te at 2.81 Å
Te ×4 at 0.7586 0.7586 0.7586; neighbours 3 Cr at 2.68 Å, 1 Cd at 2.81 Å
Volume 246.0 Å³ per formula unit, formation energy -0.100 eV/atom

---

### K5Na3TaNb7O24
Space group Cm (No. 8), 80 atoms in the conventional cell
Cell: a = 11.302 Å, b = 11.250 Å, c = 7.945 Å, β = 90.29 °
K ×2 at 0.7526 0.0000 0.7467; neighbours 12 O at 2.73–2.93 Å
K ×4 at 0.5032 0.7501 0.7466; neighbours 12 O at 2.73–2.96 Å
K ×2 at 0.2530 0.0000 0.7471; neighbours 12 O at 2.74–2.94 Å
K ×2 at 0.2531 0.0000 0.2478; neighbours 12 O at 2.72–2.96 Å
Na ×2 at 0.7676 0.0000 0.2378; neighbours 11 O at 2.54–3.05 Å
Na ×4 at 0.5184 0.7512 0.2366; neighbours 10 O at 2.51–3.04 Å
Ta ×2 at 0.0068 0.0000 0.9955; neighbours 6 O at 1.90–2.09 Å
Nb ×2 at 0.0097 0.0000 0.4919; neighbours 6 O at 1.87–2.12 Å
Nb ×4 at 0.2595 0.2492 0.9926; neighbours 6 O at 1.87–2.12 Å
Nb ×4 at 0.2602 0.2513 0.4884; neighbours 6 O at 1.87–2.14 Å
Nb ×2 at 0.5111 0.0000 0.9931; neighbours 6 O at 1.87–2.14 Å
Nb ×2 at 0.5104 0.0000 0.4886; neighbours 6 O at 1.87–2.14 Å
O ×4 at 0.8690 0.1235 0.0100; neighbours 1 Nb at 1.90 Å, 1 Ta at 2.09 Å, 2 Na at 2.56–2.85 Å, 2 K at 2.83–2.96 Å
O ×4 at 0.8684 0.1238 0.5006; neighbours 2 Nb at 1.87–2.12 Å, 2 K at 2.74–2.85 Å, 1 Na at 2.75 Å
O ×4 at 0.6198 0.8750 0.0091; neighbours 2 Nb at 1.87–2.12 Å, 2 Na at 2.56–2.84 Å, 2 K at 2.83–2.93 Å
O ×4 at 0.6188 0.8748 0.5029; neighbours 2 Nb at 1.87–2.12 Å, 2 K at 2.73–2.83 Å, 2 Na at 2.77–3.05 Å
O ×4 at 0.6187 0.3737 0.0081; neighbours 1 Ta at 1.90 Å, 1 Nb at 2.11 Å, 1 Na at 2.56 Å, 3 K at 2.81–2.94 Å
O ×4 at 0.6185 0.3747 0.5013; neighbours 2 Nb at 1.87–2.14 Å, 3 K at 2.74–2.90 Å, 1 Na at 2.77 Å
O ×4 at 0.3708 0.1267 0.0080; neighbours 2 Nb at 1.87–2.14 Å, 3 K at 2.73–2.92 Å, 1 Na at 2.82 Å
O ×4 at 0.3693 0.1261 0.5022; neighbours 2 Nb at 1.87–2.14 Å, 3 K at 2.75–2.82 Å, 1 Na at 3.04 Å
O ×2 at 0.9944 0.0000 0.7548; neighbours 1 Ta at 1.92 Å, 1 Nb at 2.10 Å, 4 K at 2.73–2.92 Å
O ×2 at 0.9917 0.0000 0.2536; neighbours 1 Nb at 1.90 Å, 1 Ta at 2.06 Å, 3 Na at 2.54–2.85 Å, 1 K at 2.96 Å
O ×4 at 0.7454 0.7508 0.7560; neighbours 2 Nb at 1.89–2.13 Å, 4 K at 2.74–2.91 Å
O ×4 at 0.7401 0.7519 0.2540; neighbours 2 Nb at 1.88–2.09 Å, 2 Na at 2.51–2.81 Å, 1 K at 2.84 Å
O ×2 at 0.4951 0.0000 0.7563; neighbours 2 Nb at 1.89–2.13 Å, 4 K at 2.74–2.91 Å
O ×2 at 0.4940 0.0000 0.2541; neighbours 2 Nb at 1.87–2.08 Å, 1 K at 2.72 Å, 2 Na at 2.82 Å
Volume 505.1 Å³ per formula unit, formation energy -2.759 eV/atom

---

### TmCo2B2C
Space group I4/mmm (No. 139), 12 atoms in the conventional cell
Cell: a = 3.462 Å, c = 10.557 Å
Tm ×2 at 0.5000 0.5000 0.5000; neighbours 4 C at 2.45 Å, 8 B at 2.87 Å, 8 Co at 3.16 Å, 4 Tm at 3.46 Å
Co ×4 at 0.0000 0.5000 0.7500; neighbours 4 B at 2.08 Å, 4 Co at 2.45 Å, 4 Tm at 3.16 Å
B ×4 at 0.0000 0.0000 0.6414; neighbours 1 C at 1.49 Å, 4 Co at 2.08 Å, 4 Tm at 2.87 Å
C ×2 at 0.5000 0.5000 0.0000; neighbours 2 B at 1.49 Å, 4 Tm at 2.45 Å
Volume 63.3 Å³ per formula unit, formation energy -0.449 eV/atom